## Relaxed crystal structures (calculated, ±0.05 eV per atom)

### Dy3Si4
Space group Cm (No. 8), 56 atoms in the conventional cell
Cell: a = 72.099 Å, b = 4.121 Å, c = 3.845 Å, β = 90.00 °
Dy ×2 at 0.8989 0.0000 0.2576; neighbours 7 Si at 2.89–2.96 Å, 10 Dy at 3.64–4.12 Å
Dy ×2 at 0.7340 0.5000 0.2571; neighbours 7 Si at 2.89–2.99 Å, 10 Dy at 3.63–4.12 Å
Dy ×2 at 0.5688 0.0000 0.2521; neighbours 7 Si at 2.88–3.00 Å, 10 Dy at 3.65–4.12 Å
Dy ×2 at 0.9308 0.5000 0.7568; neighbours 7 Si at 2.88–2.95 Å, 10 Dy at 3.64–4.12 Å
Dy ×2 at 0.7658 0.0000 0.7579; neighbours 7 Si at 2.90–3.03 Å, 10 Dy at 3.63–4.12 Å
Dy ×2 at 0.6009 0.5000 0.7520; neighbours 7 Si at 2.90–3.02 Å, 10 Dy at 3.63–4.12 Å
Dy ×2 at 0.9761 0.5000 0.2553; neighbours 12 Si at 3.02–3.37 Å, 8 Dy at 3.79–4.12 Å
Dy ×2 at 0.8086 0.0000 0.2582; neighbours 8 Si at 2.92–3.16 Å, 8 Dy at 3.63–4.12 Å
Dy ×2 at 0.6437 0.5000 0.2522; neighbours 8 Si at 2.92–3.16 Å, 8 Dy at 3.63–4.12 Å
Dy ×2 at 0.8552 0.0000 0.7578; neighbours 10 Si at 3.00–3.24 Å, 8 Dy at 3.69–4.12 Å
Dy ×2 at 0.6903 0.5000 0.7567; neighbours 10 Si at 3.00–3.24 Å, 8 Dy at 3.69–4.12 Å
Dy ×2 at 0.5235 0.0000 0.7533; neighbours 12 Si at 3.02–3.38 Å, 8 Dy at 3.79–4.12 Å
Si ×2 at 0.8695 0.5000 0.2577; neighbours 3 Si at 2.32–2.42 Å, 6 Dy at 2.96–3.00 Å
Si ×2 at 0.7046 0.0000 0.2568; neighbours 3 Si at 2.32–2.42 Å, 6 Dy at 2.96–3.00 Å
Si ×2 at 0.5406 0.5000 0.2522; neighbours 3 Si at 2.31–2.41 Å, 6 Dy at 2.90–3.08 Å
Si ×2 at 0.9591 0.0000 0.7566; neighbours 3 Si at 2.31–2.40 Å, 6 Dy at 2.90–3.08 Å
Si ×2 at 0.7966 0.5000 0.7581; neighbours 2 Si at 2.45 Å, 6 Dy at 2.95–3.03 Å
Si ×2 at 0.6316 0.0000 0.7521; neighbours 2 Si at 2.45 Å, 6 Dy at 2.95–3.02 Å
Si ×2 at 0.9391 0.0000 0.2568; neighbours 2 Si at 2.40 Å, 7 Dy at 2.88–3.37 Å
Si ×2 at 0.7754 0.5000 0.2580; neighbours 2 Si at 2.45 Å, 7 Dy at 2.90–3.16 Å
Si ×2 at 0.6104 0.0000 0.2520; neighbours 2 Si at 2.45 Å, 7 Dy at 2.90–3.16 Å
Si ×2 at 0.8898 0.5000 0.7577; neighbours 2 Si at 2.42 Å, 7 Dy at 2.89–3.24 Å
Si ×2 at 0.7249 0.0000 0.7570; neighbours 2 Si at 2.42 Å, 7 Dy at 2.89–3.24 Å
Si ×2 at 0.5606 0.5000 0.7521; neighbours 2 Si at 2.40 Å, 7 Dy at 2.88–3.38 Å
Si ×2 at 0.8373 0.5000 0.2577; neighbours 1 Si at 2.32 Å, 6 Dy at 2.92–3.10 Å
Si ×2 at 0.6724 0.0000 0.2576; neighbours 1 Si at 2.32 Å, 6 Dy at 2.92–3.10 Å
Si ×2 at 0.5085 0.5000 0.2542; neighbours 3 Si at 2.29–2.31 Å, 6 Dy at 3.02–3.11 Å
Si ×2 at 0.9911 0.0000 0.7543; neighbours 3 Si at 2.29 Å, 6 Dy at 3.02–3.11 Å
Volume 142.8 Å³ per formula unit, formation energy −5.15 eV per formula unit

### Dy2Si3
Space group Imm2 (No. 44), 10 atoms in the conventional cell
Cell: a = 3.855 Å, b = 3.979 Å, c = 13.587 Å
Dy ×2 at 0.5000 0.0000 0.3728; neighbours 8 Si at 2.90–3.06 Å, 8 Dy at 3.85–3.98 Å
Dy ×2 at 0.0000 0.0000 0.1252; neighbours 10 Si at 2.96–3.14 Å, 8 Dy at 3.85–3.98 Å
Si ×2 at 0.5000 0.5000 0.0319; neighbours 1 Si at 2.31 Å, 6 Dy at 2.90–3.05 Å
Si ×2 at 0.0000 0.5000 0.3037; neighbours 2 Si at 2.37 Å, 6 Dy at 2.92–3.14 Å
Si ×2 at 0.5000 0.5000 0.2022; neighbours 3 Si at 2.31–2.37 Å, 6 Dy at 2.96–3.06 Å
Volume 104.2 Å³ per formula unit, formation energy −3.23 eV per formula unit